Ternary oxides from TeO2 and oxides of the alkali metals (calculated, machine-learned potential, ±30 kJ/mol)

| element | reaction | energy per formula unit of product (kJ/mol) |
| --- | --- | --- |
| Li | Li2O + 2 TeO2 -> Li2Te2O5 | -146 |
| Na | Na2O + 2 TeO2 -> Na2Te2O5 | -256 |
| K | K2O + 2 TeO2 -> K2Te2O5 | -348 |
| Cs | Cs2O + 2 TeO2 -> Cs2Te2O5 | -347 |

* * *

Relaxed crystal structures (±3 kJ/mol per atom)

### KNdP4O12
Space group P2_1 (No. 4), 36 atoms in the conventional cell
Cell: a = 7.243 Å, b = 8.400 Å, c = 7.965 Å, β = 91.97 °
K ×2 at 0.2710 0.4377 0.7206
Nd ×2 at 0.7656 0.2501 0.7573
P ×2 at 0.0017 0.3979 0.3801
P ×2 at 0.3781 0.0050 0.6016
P ×2 at 0.5648 0.8730 0.8999
P ×2 at 0.8977 0.6706 0.8967
O ×2 at 0.6109 0.4482 0.5739
O ×2 at 0.0395 0.1997 0.9264
O ×2 at 0.4634 0.1593 0.6501
O ×2 at 0.5431 0.3676 0.2772
O ×2 at 0.8311 0.5131 0.3457
O ×2 at 0.9691 0.2950 0.5278
O ×2 at 0.0819 0.0102 0.1776
O ×2 at 0.6861 0.7175 0.8728
O ×2 at 0.0090 0.7958 0.7875
O ×2 at 0.8284 0.9969 0.6119
O ×2 at 0.6841 0.0150 0.9255
O ×2 at 0.4329 0.8425 0.0349
Volume 242.2 Å³ per formula unit, formation energy -4823 kJ/mol

### Li2Co3MnO8
Space group P4_132 (No. 213), 56 atoms in the conventional cell
Cell: a = 7.968 Å
Li ×8 at 0.2479 0.2479 0.2479
Mn ×4 at 0.6250 0.1250 0.3750
Co ×12 at 0.8750 0.3749 0.3751
O ×24 at 0.6377 0.3626 0.3632
O ×8 at 0.1395 0.8605 0.3605
Volume 126.5 Å³ per formula unit, formation energy -2255 kJ/mol
Same arrangement of atoms: Li2Co3SnO8, Li2Co3TiO8

* * *

Relaxed crystal structures (±0.03 eV/atom)

### AlInO3
Space group Amm2 (No. 38), 10 atoms in the conventional cell
Cell: a = 3.100 Å, b = 5.647 Å, c = 8.586 Å
Al ×2 at 0.5000 0.0000 0.9527; neighbours 4 O at 1.74–1.79 Å
In ×2 at 0.0000 0.5000 0.8043; neighbours 5 O at 2.09–2.11 Å
O ×4 at 0.5000 0.2406 0.3425; neighbours 1 Al at 1.74 Å, 2 In at 2.09 Å
O ×2 at 0.0000 0.5000 0.5581; neighbours 2 Al at 1.79 Å, 1 In at 2.11 Å
Volume 75.2 Å³ per formula unit, formation energy -2.582 eV/atom

### YTaO4
Space group P2/c (No. 13), 12 atoms in the conventional cell
Cell: a = 5.102 Å, b = 5.427 Å, c = 5.284 Å, β = 96.57 °
Y ×2 at 0.5000 0.7647 0.7500; neighbours 8 O at 2.28–2.51 Å
Ta ×2 at 0.0000 0.3047 0.7500; neighbours 6 O at 1.86–2.20 Å
O ×4 at 0.7509 0.0827 0.5993; neighbours 1 Ta at 1.86 Å, 2 Y at 2.28–2.34 Å
O ×4 at 0.7679 0.5627 0.4932; neighbours 2 Ta at 1.98–2.20 Å, 2 Y at 2.31–2.51 Å
Volume 72.7 Å³ per formula unit, formation energy -3.609 eV/atom

### BaLa2Te5O14
Space group C2/c (No. 15), 88 atoms in the conventional cell
Cell: a = 18.966 Å, b = 5.987 Å, c = 13.257 Å, β = 108.05 °
Ba ×4 at 0.7500 0.2500 0.0000; neighbours 12 O at 2.73–3.41 Å
La ×8 at 0.8249 0.7271 0.8304; neighbours 8 O at 2.41–2.63 Å
Te ×8 at 0.5542 0.2518 0.0297; neighbours 3 O at 1.86–1.90 Å
Te ×8 at 0.8585 0.7455 0.1610; neighbours 3 O at 1.84–1.89 Å
Te ×4 at 0.0000 0.7944 0.7500; neighbours 4 O at 1.85–2.16 Å
O ×8 at 0.5631 0.5376 0.0873; neighbours 1 Te at 1.86 Å, 1 La at 2.50 Å
O ×8 at 0.5598 0.0975 0.7067; neighbours 1 Te at 1.85 Å, 1 La at 2.51 Å
O ×8 at 0.7986 0.0156 0.6798; neighbours 1 Te at 1.89 Å, 2 La at 2.57–2.63 Å, 1 Ba at 2.77 Å
O ×8 at 0.7114 0.0295 0.3289; neighbours 1 Te at 1.89 Å, 2 La at 2.53–2.60 Å, 1 Ba at 2.73 Å
O ×8 at 0.5824 0.7108 0.4051; neighbours 2 Te at 1.90–2.16 Å, 1 Ba at 3.04 Å
O ×8 at 0.6497 0.1662 0.1101; neighbours 1 Te at 1.87 Å, 1 La at 2.48 Å, 1 Ba at 2.78 Å
O ×8 at 0.8326 0.2600 0.5149; neighbours 1 Te at 1.84 Å, 1 La at 2.41 Å, 2 Ba at 3.30–3.41 Å
Volume 357.8 Å³ per formula unit, formation energy -2.090 eV/atom

* * *

Relaxed crystal structures (±0.7 kcal/mol per atom)

### NaEuBiTiO6
Space group F-43m (No. 216), 40 atoms in the conventional cell
Cell: a = 7.964 Å
Na ×4 at 0.5000 0.5000 0.5000
Eu ×4 at 0.0000 0.5000 0.5000
Ti ×4 at 0.2500 0.2500 0.7500
Bi ×4 at 0.7500 0.7500 0.2500
O ×24 at 0.0069 0.7500 0.2500
Volume 126.3 Å³ per formula unit, formation energy -523 kcal/mol
Same arrangement of atoms: NaZrSnWO6, SrEuNbWO6, NaSrCeMnO6, NaCeHfNbO6

---

### MgV4O7F5
Space group P1 (No. 1), 17 atoms in the conventional cell
Cell: a = 4.976 Å, b = 5.198 Å, c = 7.505 Å, α = 90.45 °, β = 90.76 °, γ = 92.58 °
Mg ×1 at 0.4574 0.9580 0.2477
V ×1 at 0.4729 0.4907 0.5466
V ×1 at 0.5354 0.4977 0.0346
V ×1 at 0.9925 0.0298 0.4687
V ×1 at 0.0263 0.9962 0.9505
O ×1 at 0.8602 0.0288 0.2632
O ×1 at 0.7010 0.7729 0.9577
O ×1 at 0.6047 0.5374 0.2466
O ×1 at 0.3766 0.4756 0.7494
O ×1 at 0.3241 0.1942 0.0520
O ×1 at 0.3170 0.1897 0.4379
O ×1 at 0.0948 0.9705 0.7423
F ×1 at 0.6795 0.8146 0.5500
F ×1 at 0.8214 0.3006 0.9489
F ×1 at 0.8172 0.3274 0.5584
F ×1 at 0.2068 0.7149 0.4254
F ×1 at 0.2121 0.7134 0.0702
Volume 193.9 Å³ per formula unit, formation energy -1051 kcal/mol

---

### AgAsO3
Space group C2/c (No. 15), 40 atoms in the conventional cell
Cell: a = 10.768 Å, b = 10.546 Å, c = 5.038 Å, β = 99.89 °
Ag ×4 at 0.5000 0.7191 0.2500
Ag ×4 at 0.5000 0.1011 0.2500
As ×8 at 0.7856 0.9110 0.2396
O ×8 at 0.8431 0.0390 0.4511
O ×8 at 0.6312 0.9115 0.1895
O ×8 at 0.6349 0.2832 0.1582
Volume 70.5 Å³ per formula unit, formation energy -122 kcal/mol

* * *

### FeC4N3S2O5
Space group P-1 (No. 2), 30 atoms in the conventional cell
Cell: a = 6.061 Å, b = 6.902 Å, c = 12.021 Å, α = 79.25 °, β = 89.39 °, γ = 70.24 °
Fe ×2 at 0.8744 0.6322 0.0614; neighbours 2 N at 1.72 Å, 2 S at 2.23 Å, 1 Fe at 2.63 Å
C ×2 at 0.6651 0.6905 0.4270; neighbours 2 C at 1.33–1.43 Å, 1 N at 1.34 Å
C ×2 at 0.5621 0.5487 0.4586; neighbours 3 C at 1.33–1.44 Å
C ×2 at 0.6554 0.5597 0.3497; neighbours 2 C at 1.42 Å
C ×2 at 0.7662 0.0023 0.4557; neighbours 1 N at 1.18 Å
S ×2 at 0.0130 0.2830 0.1142; neighbours 1 S at 2.23 Å, 2 Fe at 2.23 Å
S ×2 at 0.3412 0.2602 0.2060; neighbours 3 O at 1.43 Å, 1 S at 2.23 Å
N ×2 at 0.5740 0.7437 0.0623; neighbours 1 O at 1.13 Å, 1 Fe at 1.72 Å
N ×2 at 0.9640 0.7371 0.1641; neighbours 1 O at 1.13 Å, 1 Fe at 1.72 Å
N ×2 at 0.7315 0.8482 0.4453; neighbours 2 C at 1.18–1.34 Å
O ×2 at 0.2572 0.3134 0.3120; neighbours 1 S at 1.43 Å
O ×2 at 0.4852 0.0453 0.2076; neighbours 1 S at 1.44 Å
O ×2 at 0.4137 0.4146 0.1312; neighbours 1 S at 1.45 Å
O ×2 at 0.3774 0.8245 0.0573; neighbours 1 N at 1.13 Å
O ×2 at 0.0232 0.7956 0.2363; neighbours 1 N at 1.13 Å
Volume 232.1 Å³ per formula unit, formation energy 56 kcal/mol

### Ba3Cl2O2
Space group P2_1/c (No. 14), 56 atoms in the conventional cell
Cell: a = 11.538 Å, b = 10.438 Å, c = 13.921 Å, β = 110.15 °
Ba ×4 at 0.0415 0.8118 0.6421; neighbours 2 O at 2.38–2.46 Å, 4 Cl at 3.11–3.67 Å
Ba ×4 at 0.1051 0.4072 0.6180; neighbours 3 O at 2.49–2.62 Å, 4 Cl at 3.26–3.80 Å
Ba ×4 at 0.1919 0.1057 0.8317; neighbours 3 O at 2.48–2.57 Å, 3 Cl at 3.22–3.69 Å
Ba ×4 at 0.3218 0.4715 0.9361; neighbours 3 O at 2.52–2.61 Å, 4 Cl at 3.28–3.61 Å
Ba ×4 at 0.4554 0.9015 0.7398; neighbours 2 O at 2.44–2.47 Å, 4 Cl at 3.07–3.57 Å
Ba ×4 at 0.5750 0.1492 0.9802; neighbours 3 O at 2.50–2.60 Å, 4 Cl at 3.22–3.78 Å
Cl ×4 at 0.1486 0.7667 0.8851; neighbours 5 Ba at 3.21–3.69 Å
Cl ×4 at 0.1716 0.0541 0.5972; neighbours 6 Ba at 3.11–3.80 Å
Cl ×4 at 0.3278 0.6232 0.7172; neighbours 6 Ba at 3.22–3.67 Å
Cl ×4 at 0.3458 0.3078 0.5625; neighbours 6 Ba at 3.07–3.78 Å
O ×4 at 0.0281 0.1020 0.9181; neighbours 4 Ba at 2.38–2.62 Å
O ×4 at 0.1421 0.3408 0.8079; neighbours 4 Ba at 2.46–2.62 Å
O ×4 at 0.4007 0.0123 0.8721; neighbours 4 Ba at 2.44–2.60 Å
O ×4 at 0.5216 0.3810 0.9297; neighbours 4 Ba at 2.47–2.61 Å
Volume 196.8 Å³ per formula unit, formation energy -463 kcal/mol

### LiFeP4O12
Space group Cc (No. 9), 72 atoms in the conventional cell
Cell: a = 9.226 Å, b = 13.839 Å, c = 7.469 Å, β = 102.55 °
Li ×4 at 0.6764 0.8506 0.2147; neighbours 4 O at 1.85–2.43 Å
Fe ×4 at 0.5084 0.3674 0.2674; neighbours 6 O at 1.95–2.06 Å
P ×4 at 0.4097 0.1638 0.3518; neighbours 4 O at 1.46–1.60 Å
P ×4 at 0.5938 0.1694 0.1005; neighbours 4 O at 1.46–1.60 Å
P ×4 at 0.1234 0.9207 0.6897; neighbours 4 O at 1.49–1.58 Å
P ×4 at 0.8596 0.0738 0.3489; neighbours 4 O at 1.49–1.59 Å
O ×4 at 0.5232 0.1352 0.5108; neighbours 1 P at 1.46 Å, 1 Li at 1.85 Å
O ×4 at 0.6311 0.3660 0.5207; neighbours 1 P at 1.49 Å, 1 Fe at 1.98 Å
O ×4 at 0.4901 0.6202 0.2690; neighbours 2 P at 1.58 Å
O ×4 at 0.3668 0.7306 0.8266; neighbours 1 P at 1.52 Å, 1 Fe at 2.00 Å, 1 Li at 2.10 Å
O ×4 at 0.2612 0.8946 0.8466; neighbours 2 P at 1.57 Å
O ×4 at 0.6286 0.7332 0.6897; neighbours 1 P at 1.51 Å, 1 Fe at 1.95 Å
O ×4 at 0.1152 0.9719 0.1764; neighbours 1 P at 1.49 Å, 1 Fe at 1.95 Å
O ×4 at 0.4519 0.8715 0.6654; neighbours 2 P at 1.59 Å
O ×4 at 0.5746 0.8409 0.4028; neighbours 1 P at 1.46 Å, 1 Li at 1.86 Å
O ×4 at 0.7184 0.9053 0.6975; neighbours 2 P at 1.56–1.60 Å
O ×4 at 0.8554 0.8743 0.0225; neighbours 1 P at 1.49 Å, 1 Fe at 2.06 Å, 1 Li at 2.43 Å
O ×4 at 0.8755 0.9661 0.3564; neighbours 1 P at 1.50 Å, 1 Fe at 2.04 Å
Volume 232.7 Å³ per formula unit, formation energy -986 kcal/mol

### MnOF
Space group P2_1/c (No. 14), 24 atoms in the conventional cell
Cell: a = 5.576 Å, b = 4.524 Å, c = 10.165 Å, β = 95.95 °
Mn ×4 at 0.3825 0.0326 0.1384; neighbours 3 O at 1.88–1.96 Å, 3 F at 1.96–2.11 Å
Mn ×4 at 0.8722 0.9762 0.6128; neighbours 3 O at 1.86–1.97 Å, 3 F at 1.93–2.08 Å
O ×4 at 0.3922 0.2857 0.8050; neighbours 3 Mn at 1.88–1.97 Å
O ×4 at 0.1412 0.3049 0.0546; neighbours 3 Mn at 1.86–1.95 Å
F ×4 at 0.6523 0.3132 0.5290; neighbours 3 Mn at 1.96–2.08 Å
F ×4 at 0.8870 0.2973 0.2742; neighbours 3 Mn at 1.93–2.11 Å
Volume 31.9 Å³ per formula unit, formation energy -161 kcal/mol

* * *

Ternary oxides from Fe2O3 and oxides of the alkali metals (±20 kJ/mol)

Li: reaction Li2O + 5 Fe2O3 ⟶ 2 LiFe5O8; energy per formula unit of product −54 kJ/mol; change in volume 5.2 %. Na: reaction Na2O + 5 Fe2O3 ⟶ 2 NaFe5O8; energy per formula unit of product −62 kJ/mol; change in volume 2.8 %. Rb: reaction Rb2O + 5 Fe2O3 ⟶ 2 RbFe5O8; energy per formula unit of product −31 kJ/mol; change in volume 16.2 %.

* * *

Ternary oxides from V2O5 and oxides of group 3 (±2 kcal/mol)

Sc: reaction Sc2O3 + V2O5 -> 2 ScVO4; reaction energy per formula unit formed −9 kcal/mol. Y: reaction Y2O3 + V2O5 -> 2 YVO4; reaction energy per formula unit formed −29 kcal/mol. La: reaction La2O3 + V2O5 -> 2 LaVO4; reaction energy per formula unit formed −40 kcal/mol.

* * *

Ternary oxides from H2O and oxides of group 13 (±5 kcal/mol)

| element | reaction | reaction energy per formula unit formed (kcal/mol) | change in volume (%) |
| --- | --- | --- | --- |
| B | B2O3 + 3 H2O → 2 H3BO3 | -4 | -1.6 |
| Al | Al2O3 + 3 H2O → 2 AlH3O3 | -4 | -31.8 |
| Ga | Ga2O3 + 3 H2O → 2 GaH3O3 | -3 | -29.9 |
| In | In2O3 + 3 H2O → 2 InH3O3 | -5 | -21.1 |